## Relaxed crystal structures (calculated, machine-learned potential, ±0.05 eV/atom)

Pb12H4C2Te4Cl3O29
Space group P1 (No. 1), 54 atoms in the conventional cell
Cell: a = 7.470 Å, b = 11.010 Å, c = 11.718 Å, α = 116.09 °, β = 99.62 °, γ = 90.08 °
Te ×1; neighbours 6 O at 1.88–1.97 Å
Te ×1; neighbours 6 O at 1.88–1.97 Å
Te ×1; neighbours 6 O at 1.89–1.96 Å
Te ×1; neighbours 6 O at 1.89–1.97 Å
H ×1; neighbours 1 O at 0.97 Å
H ×1; neighbours 1 O at 0.97 Å
H ×1; neighbours 1 O at 0.97 Å
H ×1; neighbours 1 O at 0.97 Å
Pb ×1; neighbours 6 O at 2.35–2.91 Å, 1 Cl at 3.52 Å
Pb ×1; neighbours 6 O at 2.41–2.98 Å, 1 Cl at 2.99 Å
Pb ×1; neighbours 5 O at 2.40–2.77 Å, 1 Cl at 2.79 Å
Pb ×1; neighbours 6 O at 2.44–2.95 Å, 1 Cl at 3.10 Å
Pb ×1; neighbours 7 O at 2.29–3.02 Å
Pb ×1; neighbours 5 O at 2.28–3.03 Å, 1 Cl at 3.43 Å
Pb ×1; neighbours 6 O at 2.29–2.97 Å, 1 Cl at 3.45 Å
Pb ×1; neighbours 5 O at 2.26–3.01 Å, 1 Cl at 3.41 Å
Pb ×1; neighbours 5 O at 2.31–2.79 Å
Pb ×1; neighbours 5 O at 2.27–2.73 Å, 1 Cl at 3.35 Å
Pb ×1; neighbours 5 O at 2.33–3.05 Å, 1 Cl at 3.35 Å
Pb ×1; neighbours 5 O at 2.29–2.75 Å, 2 Cl at 3.23–3.30 Å
C ×1; neighbours 3 O at 1.28 Å
C ×1; neighbours 3 O at 1.28 Å
Cl ×1; neighbours 3 Pb at 2.99–3.43 Å
Cl ×1; neighbours 4 Pb at 2.79–3.45 Å
Cl ×1; neighbours 4 Pb at 3.10–3.52 Å
O ×1; neighbours 1 C at 1.28 Å, 3 Pb at 2.63–2.74 Å
O ×1; neighbours 1 C at 1.28 Å, 3 Pb at 2.61–2.96 Å
O ×1; neighbours 1 Te at 1.93 Å, 3 Pb at 2.29–3.01 Å
O ×1; neighbours 1 Te at 1.93 Å, 3 Pb at 2.28–2.97 Å
O ×1; neighbours 1 Te at 1.93 Å, 3 Pb at 2.29–3.03 Å
O ×1; neighbours 1 Te at 1.92 Å, 3 Pb at 2.26–3.02 Å
O ×1; neighbours 1 C at 1.28 Å, 2 Pb at 2.40–2.90 Å
O ×1; neighbours 1 C at 1.29 Å, 2 Pb at 2.34–2.69 Å
O ×1; neighbours 1 C at 1.29 Å, 2 Pb at 2.37–2.81 Å
O ×1; neighbours 1 C at 1.29 Å, 2 Pb at 2.35–2.76 Å
O ×1; neighbours 1 Te at 1.91 Å, 3 Pb at 2.35–2.77 Å
O ×1; neighbours 1 Te at 1.93 Å, 3 Pb at 2.37–2.52 Å
O ×1; neighbours 1 Te at 1.90 Å, 3 Pb at 2.40–2.91 Å
O ×1; neighbours 1 Te at 1.93 Å, 3 Pb at 2.42–2.55 Å
O ×1; neighbours 2 Te at 1.96 Å, 1 Pb at 2.70 Å
O ×1; neighbours 2 Te at 1.96 Å, 1 Pb at 2.70 Å
O ×1; neighbours 2 Te at 1.96 Å, 1 Pb at 2.67 Å
O ×1; neighbours 2 Te at 1.95–1.97 Å, 1 Pb at 2.86 Å
O ×1; neighbours 1 Te at 1.89 Å, 2 Pb at 2.33–2.38 Å
O ×1; neighbours 1 Te at 1.89 Å, 2 Pb at 2.27–2.51 Å
O ×1; neighbours 1 Te at 1.89 Å, 2 Pb at 2.33–2.42 Å
O ×1; neighbours 1 Te at 1.89 Å, 2 Pb at 2.29–2.45 Å
O ×1; neighbours 1 Te at 1.88 Å, 3 Pb at 2.32–2.95 Å
O ×1; neighbours 1 Te at 1.88 Å, 2 Pb at 2.41–2.50 Å
O ×1; neighbours 1 Te at 1.89 Å, 3 Pb at 2.32–2.98 Å
O ×1; neighbours 1 Te at 1.89 Å, 2 Pb at 2.33–2.44 Å
O ×1; neighbours 2 H at 0.97 Å, 2 Pb at 2.62–2.79 Å
O ×1; neighbours 2 H at 0.97 Å, 2 Pb at 2.62–3.05 Å
O ×1; neighbours 2 Pb at 2.35–2.54 Å
Volume 850.4 Å³ per formula unit, formation energy -1.217 eV/atom

PrH2C2Cl2O9
Space group P2_1/c (No. 14), 64 atoms in the conventional cell
Cell: a = 7.332 Å, b = 7.991 Å, c = 15.069 Å, β = 113.35 °
Pr ×4; neighbours 9 O at 2.40–2.73 Å, 1 Cl at 3.28 Å
H ×4; neighbours 1 O at 0.97 Å
H ×4; neighbours 1 O at 0.98 Å
C ×4; neighbours 2 O at 1.25 Å, 1 C at 1.54 Å
C ×4; neighbours 2 O at 1.24–1.26 Å, 1 C at 1.54 Å
Cl ×4
Cl ×4; neighbours 4 O at 1.43–1.45 Å, 1 Pr at 3.28 Å
O ×4; neighbours 1 Cl at 1.45 Å, 1 Pr at 2.73 Å
O ×4; neighbours 1 Cl at 1.45 Å, 1 Pr at 2.62 Å
O ×4; neighbours 2 H at 0.97 Å, 1 Pr at 2.40 Å
O ×4; neighbours 1 Cl at 1.43 Å, 1 Pr at 2.72 Å
O ×4; neighbours 1 C at 1.25 Å, 1 Pr at 2.47 Å
O ×4; neighbours 1 C at 1.26 Å, 1 Pr at 2.41 Å
O ×4; neighbours 1 Cl at 1.43 Å, 1 Pr at 2.62 Å
O ×4; neighbours 1 C at 1.25 Å, 1 Pr at 2.46 Å
O ×4; neighbours 1 C at 1.24 Å, 1 Pr at 2.41 Å
Volume 202.6 Å³ per formula unit, formation energy -1.153 eV/atom

RuH2C3Cl2O4
Space group P2_1/c (No. 14), 48 atoms in the conventional cell
Cell: a = 6.161 Å, b = 10.164 Å, c = 12.321 Å, β = 111.56 °
H ×4; neighbours 1 O at 0.98 Å
H ×4; neighbours 1 O at 0.98 Å
Ru ×4; neighbours 3 C at 1.89–1.91 Å, 1 O at 2.13 Å, 2 Cl at 2.40 Å
C ×4; neighbours 1 O at 1.13 Å, 1 Ru at 1.89 Å
C ×4; neighbours 1 O at 1.13 Å, 1 Ru at 1.91 Å
C ×4; neighbours 1 O at 1.13 Å, 1 Ru at 1.91 Å
Cl ×4; neighbours 1 Ru at 2.40 Å
Cl ×4; neighbours 1 Ru at 2.41 Å
O ×4; neighbours 1 C at 1.13 Å
O ×4; neighbours 1 C at 1.13 Å
O ×4; neighbours 2 H at 0.98 Å, 1 Ru at 2.13 Å
O ×4; neighbours 1 C at 1.13 Å
Volume 179.4 Å³ per formula unit, formation energy -0.953 eV/atom

Ru3H3C10ClO9
Space group Pnma (No. 62), 104 atoms in the conventional cell
Cell: a = 17.288 Å, b = 14.352 Å, c = 6.615 Å
H ×4; neighbours 2 Ru at 1.79 Å
H ×8; neighbours 2 Ru at 1.79 Å
Ru ×8; neighbours 2 H at 1.79 Å, 4 C at 1.91–2.06 Å, 2 Ru at 2.83 Å
Ru ×4; neighbours 2 H at 1.80 Å, 4 C at 1.91–2.06 Å, 2 Ru at 2.83 Å
C ×4; neighbours 1 O at 1.14 Å, 1 Ru at 2.00 Å
C ×8; neighbours 1 O at 1.14 Å, 1 Ru at 1.91 Å
C ×8; neighbours 1 O at 1.14 Å, 1 Ru at 1.92 Å
C ×8; neighbours 1 O at 1.14 Å, 1 Ru at 1.91 Å
C ×8; neighbours 1 O at 1.14 Å, 1 Ru at 1.99 Å
C ×4; neighbours 1 Cl at 1.75 Å, 3 Ru at 2.06 Å
Cl ×4; neighbours 1 C at 1.75 Å
O ×4; neighbours 1 C at 1.14 Å
O ×8; neighbours 1 C at 1.14 Å
O ×8; neighbours 1 C at 1.14 Å
O ×8; neighbours 1 C at 1.14 Å
O ×8; neighbours 1 C at 1.14 Å
Volume 410.3 Å³ per formula unit, formation energy -0.587 eV/atom

CH3ClOS
Space group P2_1/c (No. 14), 28 atoms in the conventional cell
Cell: a = 5.249 Å, b = 8.184 Å, c = 10.104 Å, β = 120.80 °
H ×4; neighbours 1 C at 1.09 Å
H ×4; neighbours 1 C at 1.09 Å
H ×4; neighbours 1 C at 1.09 Å
C ×4; neighbours 3 H at 1.09 Å, 1 S at 1.78 Å
S ×4; neighbours 1 O at 1.47 Å, 1 C at 1.78 Å, 1 Cl at 2.12 Å
Cl ×4; neighbours 1 S at 2.12 Å
O ×4; neighbours 1 S at 1.47 Å
Volume 93.2 Å³ per formula unit, formation energy -0.419 eV/atom

CH3Cl6OSSb
Space group P2_1/c (No. 14), 52 atoms in the conventional cell
Cell: a = 6.209 Å, b = 18.974 Å, c = 9.976 Å, β = 117.68 °
Sb ×4; neighbours 1 O at 2.15 Å, 5 Cl at 2.32–2.35 Å
H ×4; neighbours 1 C at 1.09 Å
H ×4; neighbours 1 C at 1.09 Å
H ×4; neighbours 1 C at 1.09 Å
C ×4; neighbours 3 H at 1.09 Å, 1 S at 1.77 Å
S ×4; neighbours 1 O at 1.53 Å, 1 C at 1.77 Å, 1 Cl at 2.02 Å
Cl ×4; neighbours 1 Sb at 2.32 Å
Cl ×4; neighbours 1 Sb at 2.35 Å
Cl ×4; neighbours 1 Sb at 2.33 Å
Cl ×4; neighbours 1 S at 2.02 Å
Cl ×4; neighbours 1 Sb at 2.34 Å
Cl ×4; neighbours 1 Sb at 2.35 Å
O ×4; neighbours 1 S at 1.53 Å, 1 Sb at 2.15 Å
Volume 260.2 Å³ per formula unit, formation energy -0.641 eV/atom